# Crystal structures (computed, machine-learned potential, ±1.2 kcal/mol per atom)

### LiCoP5O15
Space group P2_1/c (No. 14), 88 atoms in the conventional cell
Cell: a = 8.575 Å, b = 13.405 Å, c = 10.271 Å, β = 101.88 °
Li ×4 at 0.6489 0.9364 0.8299; neighbours 5 O at 1.89–2.29 Å
Co ×2 at 0.0000 0.0000 0.5000; neighbours 6 O at 1.96–2.01 Å
Co ×2 at 0.0000 0.0000 0.0000; neighbours 6 O at 1.98–1.99 Å
P ×4 at 0.0023 0.1374 0.2550; neighbours 4 O at 1.48–1.58 Å
P ×4 at 0.4799 0.2535 0.5147; neighbours 4 O at 1.49–1.57 Å
P ×4 at 0.3116 0.5733 0.9124; neighbours 4 O at 1.46–1.61 Å
P ×4 at 0.3122 0.5794 0.4085; neighbours 4 O at 1.45–1.62 Å
P ×4 at 0.9795 0.1427 0.7516; neighbours 4 O at 1.49–1.59 Å
O ×4 at 0.2061 0.6499 0.8097; neighbours 2 P at 1.59–1.61 Å
O ×4 at 0.6486 0.7660 0.1116; neighbours 1 P at 1.53 Å
O ×4 at 0.0016 0.1249 0.8979; neighbours 1 P at 1.49 Å, 1 Co at 1.98 Å
O ×4 at 0.0836 0.4232 0.6659; neighbours 1 P at 1.50 Å, 1 Co at 1.99 Å, 1 Li at 2.29 Å
O ×4 at 0.4411 0.5330 0.3581; neighbours 1 P at 1.45 Å, 1 Li at 1.91 Å
O ×4 at 0.2188 0.9515 0.5168; neighbours 1 P at 1.50 Å, 1 Co at 1.96 Å
O ×4 at 0.3703 0.8192 0.9903; neighbours 2 P at 1.57–1.62 Å
O ×4 at 0.2277 0.5212 0.4980; neighbours 1 P at 1.50 Å, 1 Co at 1.98 Å, 1 Li at 2.18 Å
O ×4 at 0.9639 0.7494 0.2764; neighbours 2 P at 1.57 Å
O ×4 at 0.4532 0.6463 0.9800; neighbours 2 P at 1.54–1.60 Å
O ×4 at 0.1844 0.6269 0.2898; neighbours 2 P at 1.58–1.59 Å
O ×4 at 0.6246 0.9943 0.6589; neighbours 1 P at 1.46 Å, 1 Li at 1.89 Å
O ×4 at 0.9523 0.8795 0.5994; neighbours 1 P at 1.48 Å, 1 Co at 2.00 Å
O ×4 at 0.3916 0.2179 0.1193; neighbours 1 P at 1.49 Å, 1 Li at 2.18 Å
O ×4 at 0.0585 0.0713 0.6753; neighbours 1 P at 1.49 Å, 1 Co at 2.01 Å
Volume 288.8 Å³ per formula unit, formation energy -1087 kcal/mol

### CrNiSb2
Space group P-3m1 (No. 164), 4 atoms in the conventional cell
Cell: a = 3.988 Å, c = 5.391 Å
Cr ×1 at 0.0000 0.0000 0.0000; neighbours 2 Ni at 2.70 Å, 6 Sb at 2.72 Å
Ni ×1 at 0.0000 0.0000 0.5000; neighbours 6 Sb at 2.62 Å, 2 Cr at 2.70 Å
Sb ×2 at 0.3333 0.6667 0.2690; neighbours 3 Ni at 2.62 Å, 3 Cr at 2.72 Å
Volume 74.3 Å³ per formula unit, formation energy -12 kcal/mol

### Cu7S4
Space group Pnma (No. 62), 44 atoms in the conventional cell
Cell: a = 7.906 Å, b = 7.833 Å, c = 10.802 Å
Cu ×4 at 0.0244 0.2500 0.6565; neighbours 4 S at 2.29–2.37 Å
Cu ×4 at 0.9137 0.2500 0.3317; neighbours 3 S at 2.26–2.31 Å
Cu ×4 at 0.0153 0.2500 0.9112; neighbours 4 S at 2.29–2.50 Å
Cu ×8 at 0.7790 0.5828 0.6600; neighbours 3 S at 2.27–2.35 Å
Cu ×8 at 0.8327 0.5248 0.9299; neighbours 3 S at 2.24–2.35 Å
S ×4 at 0.7104 0.7500 0.0206; neighbours 5 Cu at 2.24–2.37 Å
S ×8 at 0.5116 0.4996 0.7331; neighbours 6 Cu at 2.27–2.50 Å
S ×4 at 0.2421 0.2500 0.5150; neighbours 6 Cu at 2.30–2.35 Å
Volume 167.2 Å³ per formula unit, formation energy -71 kcal/mol

### Gd3Co2Ge4
Space group C2/m (No. 12), 18 atoms in the conventional cell
Cell: a = 10.717 Å, b = 4.141 Å, c = 8.034 Å, β = 107.55 °
Gd ×4 at 0.1215 0.5000 0.6930; neighbours 4 Co at 2.92–3.26 Å, 8 Ge at 2.96–3.30 Å, 6 Gd at 3.40–4.14 Å
Gd ×2 at 0.5000 0.5000 0.0000; neighbours 8 Ge at 2.99–3.35 Å, 4 Co at 3.70 Å, 8 Gd at 3.74–4.14 Å
Co ×4 at 0.1933 0.5000 0.3705; neighbours 4 Ge at 2.35–2.43 Å, 6 Gd at 2.92–3.70 Å, 2 Co at 2.93 Å
Ge ×4 at 0.4012 0.5000 0.5998; neighbours 3 Co at 2.35–2.43 Å, 6 Gd at 3.06–3.30 Å
Ge ×4 at 0.2892 0.0000 0.9203; neighbours 1 Co at 2.40 Å, 2 Ge at 2.70 Å, 6 Gd at 2.96–3.35 Å
Volume 170.0 Å³ per formula unit, formation energy -165 kcal/mol